## Crystal structures (calculated, ±0.7 kcal/mol per atom)

### Li2B3PO8
Space group P-1 (No. 2), 112 atoms in the conventional cell
Cell: a = 8.657 Å, b = 10.681 Å, c = 12.696 Å, α = 90.54 °, β = 90.66 °, γ = 90.11 °
Li ×2; neighbours 4 O at 1.80–2.09 Å
Li ×2; neighbours 4 O at 1.87–1.98 Å
Li ×2; neighbours 4 O at 1.94–2.15 Å
Li ×2; neighbours 4 O at 1.96–2.12 Å
Li ×2; neighbours 4 O at 1.97–2.06 Å
Li ×2; neighbours 4 O at 1.85–2.02 Å
Li ×2; neighbours 4 O at 1.94–2.16 Å
Li ×2; neighbours 4 O at 1.91–2.13 Å
B ×2; neighbours 3 O at 1.35–1.39 Å
B ×2; neighbours 4 O at 1.44–1.48 Å
B ×2; neighbours 3 O at 1.35–1.39 Å
B ×2; neighbours 3 O at 1.34–1.39 Å
B ×2; neighbours 3 O at 1.35–1.38 Å
B ×2; neighbours 4 O at 1.45–1.48 Å
B ×2; neighbours 3 O at 1.35–1.39 Å
B ×2; neighbours 3 O at 1.35–1.40 Å
B ×2; neighbours 4 O at 1.44–1.48 Å
B ×2; neighbours 3 O at 1.34–1.39 Å
B ×2; neighbours 4 O at 1.46 Å
B ×2; neighbours 3 O at 1.34–1.39 Å
P ×2; neighbours 4 O at 1.50–1.56 Å
P ×2; neighbours 4 O at 1.50–1.56 Å
P ×2; neighbours 4 O at 1.50–1.58 Å
P ×2; neighbours 4 O at 1.49–1.57 Å
O ×2; neighbours 2 B at 1.35–1.47 Å, 1 Li at 2.13 Å
O ×2; neighbours 2 B at 1.34–1.47 Å, 1 Li at 2.02 Å
O ×2; neighbours 2 B at 1.37 Å
O ×2; neighbours 1 B at 1.46 Å, 1 P at 1.56 Å
O ×2; neighbours 2 B at 1.35 Å
O ×2; neighbours 1 B at 1.44 Å, 1 P at 1.56 Å
O ×2; neighbours 1 P at 1.50 Å, 2 Li at 1.80–1.87 Å
O ×2; neighbours 1 B at 1.46 Å, 1 P at 1.56 Å
O ×2; neighbours 1 P at 1.51 Å, 3 Li at 1.96–2.02 Å
O ×2; neighbours 1 B at 1.45 Å, 1 P at 1.56 Å
O ×2; neighbours 2 B at 1.38 Å, 1 Li at 2.11 Å
O ×2; neighbours 1 P at 1.50 Å, 2 Li at 1.93–2.02 Å
O ×2; neighbours 2 B at 1.35–1.46 Å, 1 Li at 1.98 Å
O ×2; neighbours 2 B at 1.34–1.46 Å, 1 Li at 2.09 Å
O ×2; neighbours 2 B at 1.35–1.48 Å, 1 Li at 1.94 Å
O ×2; neighbours 1 P at 1.50 Å, 2 Li at 1.96 Å
O ×2; neighbours 1 P at 1.50 Å, 2 Li at 1.94–1.97 Å
O ×2; neighbours 2 B at 1.39 Å, 1 Li at 2.15 Å
O ×2; neighbours 1 B at 1.47 Å, 1 P at 1.57 Å, 1 Li at 1.98 Å
O ×2; neighbours 1 B at 1.44 Å, 1 P at 1.56 Å
O ×2; neighbours 2 B at 1.36 Å
O ×2; neighbours 1 B at 1.45 Å, 1 P at 1.55 Å
O ×2; neighbours 2 B at 1.35–1.48 Å, 1 Li at 2.12 Å
O ×2; neighbours 2 B at 1.35–1.46 Å, 1 Li at 2.06 Å
O ×2; neighbours 2 B at 1.36 Å
O ×2; neighbours 1 B at 1.48 Å, 1 P at 1.58 Å, 1 Li at 2.01 Å
O ×2; neighbours 1 P at 1.49 Å, 2 Li at 1.85–1.89 Å
O ×2; neighbours 1 P at 1.52 Å, 3 Li at 1.94–2.16 Å
O ×2; neighbours 2 B at 1.39 Å, 1 Li at 2.08 Å
O ×2; neighbours 2 B at 1.34–1.46 Å, 1 Li at 2.02 Å
O ×2; neighbours 2 B at 1.39 Å, 1 Li at 2.02 Å
O ×2; neighbours 1 P at 1.51 Å, 2 Li at 1.91–2.00 Å
Volume 146.7 Å³ per formula unit, formation energy -866 kcal/mol

### LiPb4BP2O11
Space group Pbca (No. 61), 152 atoms in the conventional cell
Cell: a = 6.548 Å, b = 25.148 Å, c = 12.516 Å
Li ×8; neighbours 4 O at 1.95–1.99 Å
B ×8; neighbours 3 O at 1.38 Å
P ×8; neighbours 4 O at 1.52–1.56 Å
P ×8; neighbours 4 O at 1.53–1.56 Å
Pb ×8; neighbours 6 O at 2.30–2.82 Å
Pb ×8; neighbours 7 O at 2.33–2.81 Å
Pb ×8; neighbours 7 O at 2.36–2.91 Å
Pb ×8; neighbours 6 O at 2.33–2.80 Å
O ×8; neighbours 1 P at 1.55 Å, 3 Pb at 2.42–2.81 Å
O ×8; neighbours 1 P at 1.55 Å, 3 Pb at 2.48–2.81 Å
O ×8; neighbours 1 P at 1.56 Å, 3 Pb at 2.49–2.75 Å
O ×8; neighbours 1 P at 1.54 Å, 2 Pb at 2.44–2.58 Å
O ×8; neighbours 1 P at 1.56 Å, 3 Pb at 2.39–2.80 Å
O ×8; neighbours 1 P at 1.53 Å, 1 Li at 1.95 Å, 2 Pb at 2.75–2.80 Å
O ×8; neighbours 1 B at 1.38 Å, 3 Pb at 2.30–2.82 Å
O ×8; neighbours 1 P at 1.52 Å, 2 Li at 1.96–1.99 Å
O ×8; neighbours 1 B at 1.39 Å, 3 Pb at 2.33–2.91 Å
O ×8; neighbours 1 B at 1.38 Å, 3 Pb at 2.36–2.82 Å
O ×8; neighbours 1 P at 1.53 Å, 1 Li at 1.95 Å, 1 Pb at 2.73 Å
Volume 257.6 Å³ per formula unit, formation energy -917 kcal/mol